LiFe3O4 polymorphs (calculated, machine-learned potential, ±1.2 kcal/mol)

1) P2/m, 74.7 Å³ per formula unit, relative energy 0.0 kcal/mol; a = 5.121 Å, b = 2.990 Å, c = 5.139 Å, β = 108.3 °
   Li (0.500, 0.500, 0.000): 6 O at 2.10–2.18 Å
   Fe (0.500, 0.000, 0.500): 6 O at 2.10–2.11 Å
   Fe (0.000, 0.500, 0.500): 6 O at 2.06 Å
   Fe (0.000, 0.000, 0.000): 6 O at 2.05–2.14 Å
   O (0.232, 0.000, 0.740): 4 Fe at 2.05–2.11 Å, 2 Li at 2.18 Å
   O (0.746, 0.500, 0.742): 5 Fe at 2.06–2.14 Å, 1 Li at 2.10 Å
2) Imma, 74.7 Å³ per formula unit, relative energy 0.0 kcal/mol; a = 5.980 Å, b = 6.009 Å, c = 8.321 Å
   Li (0.750, 0.250, 0.750): 6 O at 2.10–2.18 Å
   Fe (0.000, 0.000, 0.500): 6 O at 2.05–2.14 Å
   Fe (0.250, 0.750, 0.750): 6 O at 2.06 Å
   Fe (0.000, 0.500, 0.000): 6 O at 2.10–2.12 Å
   O (0.500, 0.486, 0.246): 4 Fe at 2.05–2.12 Å, 2 Li at 2.18 Å
   O (0.744, 0.250, 0.498): 5 Fe at 2.06–2.14 Å, 1 Li at 2.10 Å
3) Cmmm, 74.5 Å³ per formula unit, relative energy 0.1 kcal/mol; a = 5.999 Å, b = 8.311 Å, c = 2.989 Å
   Li (0.000, 0.500, 0.500): 6 O at 2.09–2.17 Å
   Fe (0.250, 0.750, 0.000): 6 O at 2.08–2.12 Å
   Fe (0.000, 0.000, 0.500): 6 O at 2.06 Å
   O (0.763, 0.000, 0.000): 4 Fe at 2.06–2.08 Å, 2 Li at 2.17 Å
   O (0.000, 0.752, 0.500): 5 Fe at 2.06–2.12 Å, 1 Li at 2.09 Å

---

LiFe3OF5 polymorphs (±1.5 kcal/mol)

a) P1, 112.6 Å³ per formula unit, energy above the lowest 0.0 kcal/mol; a = 6.038 Å, b = 6.051 Å, c = 6.171 Å, α = 91.0 °, β = 92.5 °, γ = 91.0 °
   Li: 5 F at 1.91–2.16 Å, 1 O at 2.01 Å
   Fe: 1 O at 1.90–1.97 Å, 4 to 5 F at 2.01–2.31 Å
   O: 3 Fe at 1.90–1.97 Å, 1 Li at 2.01 Å
   F: 1 Li at 1.91–2.16 Å, 2 to 3 Fe at 2.01–2.31 Å

b) Cm, 110.7 Å³ per formula unit, energy above the lowest 0.9 kcal/mol; a = 9.503 Å, b = 6.772 Å, c = 7.355 Å, β = 110.7 °
   Li: 4 F at 1.86–2.36 Å, 2 O at 2.13 Å
   Fe: 0 to 2 O at 1.92–2.13 Å, 3 to 6 F at 1.99–2.18 Å
   O: 3 Fe at 1.92–2.13 Å, 2 Li at 2.13 Å
   F: 0 to 2 Li at 1.86–2.36 Å, 2 to 3 Fe at 1.99–2.18 Å